# Crystal structures (calculated, from a machine-learned potential, ±0.7 kcal/mol per atom)

Li3Ni2Cr2O8
Space group C2/m (No. 12), 30 atoms in the conventional cell
Cell: a = 9.901 Å, b = 5.764 Å, c = 5.645 Å, β = 124.23 °
Li ×4 at 0.2500 0.2500 0.5000
Li ×2 at 0.0000 0.5000 0.0000
Cr ×4 at 0.7500 0.2500 0.0000
Ni ×2 at 0.0000 0.0000 0.5000
Ni ×2 at 0.0000 0.0000 0.0000
O ×8 at 0.0094 0.7806 0.7622
O ×4 at 0.2706 0.5000 0.7819
O ×4 at 0.2448 0.5000 0.2302
Volume 133.2 Å³ per formula unit, formation energy -651 kcal/mol

---

Li3NiCr3O8
Space group P2/m (No. 10), 60 atoms in the conventional cell
Cell: a = 9.937 Å, b = 5.734 Å, c = 10.093 Å, β = 109.52 °
Li ×1 at 0.5000 0.0000 0.5000
Li ×4 at 0.2492 0.7508 0.5021
Li ×1 at 0.0000 0.5000 0.5000
Li ×1 at 0.5000 0.0000 0.0000
Li ×4 at 0.2487 0.7396 0.0015
Li ×1 at 0.0000 0.0000 0.0000
Cr ×4 at 0.5021 0.7484 0.7498
Cr ×2 at 0.2554 0.5000 0.7555
Cr ×4 at 0.0024 0.7505 0.7498
Cr ×2 at 0.7522 0.5000 0.7476
Ni ×2 at 0.2507 0.0000 0.7483
Ni ×2 at 0.7516 0.0000 0.7506
O ×2 at 0.3750 0.0000 0.6398
O ×2 at 0.3796 0.5000 0.6413
O ×4 at 0.1367 0.2495 0.6438
O ×2 at 0.8726 0.0000 0.6431
O ×2 at 0.8823 0.5000 0.6341
O ×4 at 0.3691 0.2332 0.8590
O ×4 at 0.6355 0.2364 0.6414
O ×2 at 0.1239 0.5000 0.8620
O ×2 at 0.1279 0.0000 0.8592
O ×4 at 0.8679 0.2373 0.8574
O ×2 at 0.6262 0.5000 0.8590
O ×2 at 0.6274 0.0000 0.8602
Volume 135.5 Å³ per formula unit, formation energy -727 kcal/mol

---

# Crystal structures (±0.03 eV/atom)

### Li2NiCrO4
Space group P2/m (No. 10), 8 atoms in the conventional cell
Cell: a = 5.027 Å, b = 2.839 Å, c = 5.055 Å, β = 110.46 °
Li ×1 at 0.0000 0.0000 0.5000; neighbours 6 O at 2.08–2.18 Å
Li ×1 at 0.5000 0.5000 0.5000; neighbours 6 O at 2.05–2.12 Å
Cr ×1 at 0.5000 0.0000 0.0000; neighbours 6 O at 1.96 Å
Ni ×1 at 0.0000 0.5000 0.0000; neighbours 6 O at 1.93–2.09 Å
O ×2 at 0.2391 0.0000 0.2135; neighbours 2 Ni at 1.93 Å, 1 Cr at 1.97 Å, 3 Li at 2.12–2.18 Å
O ×2 at 0.7332 0.5000 0.2382; neighbours 2 Cr at 1.96 Å, 3 Li at 2.05–2.08 Å, 1 Ni at 2.09 Å
Volume 67.6 Å³ per formula unit, formation energy -1.983 eV/atom

---

### Li2NiCrP2O8
Space group P2_1/m (No. 11), 28 atoms in the conventional cell
Cell: a = 4.673 Å, b = 6.024 Å, c = 10.010 Å, β = 91.07 °
Li ×2 at 0.0000 0.0000 0.5000; neighbours 6 O at 2.12–2.17 Å
Li ×2 at 0.5000 0.0000 0.0000; neighbours 6 O at 2.08–2.18 Å
Cr ×2 at 0.4568 0.7500 0.2787; neighbours 6 O at 2.03–2.31 Å
Ni ×2 at 0.9771 0.2500 0.2209; neighbours 6 O at 2.01–2.14 Å
P ×2 at 0.4148 0.2500 0.4051; neighbours 4 O at 1.52–1.55 Å
P ×2 at 0.9143 0.7500 0.0911; neighbours 4 O at 1.53–1.55 Å
O ×2 at 0.6938 0.7500 0.4505; neighbours 1 P at 1.54 Å, 1 Cr at 2.03 Å, 2 Li at 2.13 Å
O ×2 at 0.7396 0.2500 0.3991; neighbours 1 P at 1.52 Å, 1 Ni at 2.12 Å, 2 Li at 2.17 Å
O ×2 at 0.2413 0.7500 0.0979; neighbours 1 P at 1.53 Å, 1 Cr at 2.05 Å, 2 Li at 2.18 Å
O ×2 at 0.2075 0.2500 0.0528; neighbours 1 P at 1.54 Å, 1 Ni at 2.01 Å, 2 Li at 2.11 Å
O ×4 at 0.2693 0.0499 0.3350; neighbours 1 P at 1.55 Å, 1 Cr at 2.09 Å, 1 Li at 2.12 Å, 1 Ni at 2.14 Å
O ×4 at 0.7839 0.5442 0.1603; neighbours 1 P at 1.55 Å, 1 Ni at 2.07 Å, 1 Li at 2.08 Å, 1 Cr at 2.31 Å
Volume 140.9 Å³ per formula unit, formation energy -2.377 eV/atom

---

### Li4NiCr3P4O16
Space group Pm (No. 6), 28 atoms in the conventional cell
Cell: a = 4.679 Å, b = 6.137 Å, c = 10.017 Å, β = 90.44 °
Li ×2 at 0.0062 0.7490 0.0013; neighbours 6 O at 2.10–2.21 Å
Li ×2 at 0.4961 0.2538 0.4977; neighbours 6 O at 2.08–2.21 Å
Cr ×1 at 0.4516 0.5000 0.7825; neighbours 6 O at 2.04–2.32 Å
Cr ×1 at 0.5509 0.0000 0.2193; neighbours 6 O at 2.02–2.34 Å
Cr ×1 at 0.9491 0.0000 0.7149; neighbours 6 O at 2.02–2.33 Å
Ni ×1 at 0.0249 0.5000 0.2781; neighbours 6 O at 2.00–2.15 Å
P ×1 at 0.0853 0.0000 0.4060; neighbours 4 O at 1.53–1.55 Å
P ×1 at 0.4171 0.0000 0.9071; neighbours 4 O at 1.53 Å
P ×1 at 0.5874 0.5000 0.0957; neighbours 4 O at 1.52–1.55 Å
P ×1 at 0.9125 0.5000 0.5902; neighbours 4 O at 1.53 Å
O ×1 at 0.1992 0.0000 0.5509; neighbours 1 P at 1.54 Å, 1 Cr at 2.02 Å, 2 Li at 2.16 Å
O ×2 at 0.2160 0.7966 0.3384; neighbours 1 P at 1.55 Å, 1 Li at 2.08 Å, 1 Ni at 2.11 Å, 1 Cr at 2.34 Å
O ×1 at 0.2391 0.5000 0.5987; neighbours 1 P at 1.53 Å, 1 Cr at 2.09 Å, 2 Li at 2.18 Å
O ×1 at 0.2624 0.5000 0.1020; neighbours 1 P at 1.52 Å, 1 Ni at 2.09 Å, 2 Li at 2.18 Å
O ×2 at 0.2809 0.8000 0.8395; neighbours 1 P at 1.54 Å, 2 Cr at 2.09–2.33 Å, 1 Li at 2.10 Å
O ×1 at 0.3085 0.0000 0.0521; neighbours 1 P at 1.54 Å, 1 Cr at 2.02 Å, 2 Li at 2.15 Å
O ×1 at 0.6976 0.5000 0.9512; neighbours 1 P at 1.54 Å, 1 Cr at 2.04 Å, 2 Li at 2.16 Å
O ×2 at 0.7300 0.3028 0.1660; neighbours 1 P at 1.55 Å, 1 Cr at 2.11 Å, 1 Li at 2.13 Å, 1 Ni at 2.15 Å
O ×1 at 0.7434 0.0000 0.8997; neighbours 1 P at 1.53 Å, 1 Cr at 2.09 Å, 2 Li at 2.21 Å
O ×1 at 0.7585 0.0000 0.4005; neighbours 1 P at 1.53 Å, 1 Cr at 2.05 Å, 2 Li at 2.21 Å
O ×2 at 0.7794 0.3007 0.6597; neighbours 1 P at 1.54 Å, 2 Cr at 2.08–2.32 Å, 1 Li at 2.11 Å
O ×1 at 0.7953 0.5000 0.4462; neighbours 1 P at 1.54 Å, 1 Ni at 2.00 Å, 2 Li at 2.13 Å
Volume 287.6 Å³ per formula unit, formation energy -2.418 eV/atom

---

### Li4Ni3CrP4O16
Space group Pm (No. 6), 28 atoms in the conventional cell
Cell: a = 4.661 Å, b = 5.921 Å, c = 9.993 Å, β = 90.61 °
Li ×2 at 0.9919 0.7482 0.0022; neighbours 6 O at 2.08–2.17 Å
Li ×2 at 0.5058 0.2529 0.4976; neighbours 6 O at 2.09–2.16 Å
Cr ×1 at 0.0365 0.0000 0.7211; neighbours 6 O at 2.03–2.29 Å
Ni ×1 at 0.9802 0.5000 0.2739; neighbours 6 O at 2.02–2.13 Å
Ni ×1 at 0.5180 0.5000 0.7779; neighbours 6 O at 2.04–2.13 Å
Ni ×1 at 0.4780 0.0000 0.2243; neighbours 6 O at 2.01–2.14 Å
P ×1 at 0.9197 0.0000 0.4035; neighbours 4 O at 1.52–1.55 Å
P ×1 at 0.5797 0.0000 0.9092; neighbours 4 O at 1.53–1.55 Å
P ×1 at 0.4118 0.5000 0.0940; neighbours 4 O at 1.52–1.56 Å
P ×1 at 0.0885 0.5000 0.5915; neighbours 4 O at 1.52–1.55 Å
O ×1 at 0.8060 0.0000 0.5478; neighbours 1 P at 1.54 Å, 1 Cr at 2.03 Å, 2 Li at 2.11 Å
O ×2 at 0.7772 0.7937 0.3335; neighbours 1 P at 1.55 Å, 2 Ni at 2.07–2.14 Å, 1 Li at 2.10 Å
O ×1 at 0.7633 0.5000 0.5987; neighbours 1 P at 1.52 Å, 1 Ni at 2.13 Å, 2 Li at 2.14 Å
O ×1 at 0.7378 0.5000 0.0994; neighbours 1 P at 1.52 Å, 1 Ni at 2.07 Å, 2 Li at 2.13 Å
O ×2 at 0.7138 0.7916 0.8400; neighbours 1 P at 1.55 Å, 1 Ni at 2.05 Å, 1 Li at 2.08 Å, 1 Cr at 2.29 Å
O ×1 at 0.6991 0.0000 0.0531; neighbours 1 P at 1.54 Å, 1 Ni at 2.01 Å, 2 Li at 2.09 Å
O ×1 at 0.2895 0.5000 0.9507; neighbours 1 P at 1.54 Å, 1 Ni at 2.04 Å, 2 Li at 2.09 Å
O ×2 at 0.2733 0.2941 0.1658; neighbours 1 P at 1.56 Å, 2 Ni at 2.07–2.13 Å, 1 Li at 2.10 Å
O ×1 at 0.2524 0.0000 0.9022; neighbours 1 P at 1.53 Å, 1 Cr at 2.06 Å, 2 Li at 2.17 Å
O ×1 at 0.2454 0.0000 0.3999; neighbours 1 P at 1.52 Å, 1 Ni at 2.07 Å, 2 Li at 2.16 Å
O ×2 at 0.2333 0.2974 0.6634; neighbours 1 P at 1.55 Å, 1 Cr at 2.07 Å, 1 Li at 2.11 Å, 1 Ni at 2.12 Å
O ×1 at 0.2036 0.5000 0.4481; neighbours 1 P at 1.54 Å, 1 Ni at 2.02 Å, 2 Li at 2.09 Å
Volume 275.8 Å³ per formula unit, formation energy -2.340 eV/atom